# Relaxed crystal structures (calculated, ±1.2 kcal/mol per atom)

### NdTiO3
Space group Pnma (No. 62), 20 atoms in the conventional cell
Cell: a = 5.675 Å, b = 7.714 Å, c = 5.475 Å
Nd ×4 at 0.4329 0.2500 0.0157
Ti ×4 at 0.0000 0.0000 0.0000
O ×8 at 0.8040 0.9513 0.6988
O ×4 at 0.9786 0.7500 0.0981
Volume 59.9 Å³ per formula unit, formation energy -405 kcal/mol

---

### CuClO2
Space group C222_1 (No. 20), 16 atoms in the conventional cell
Cell: a = 6.298 Å, b = 11.976 Å, c = 3.517 Å
Cu ×4 at 0.5000 0.6597 0.7500
Cl ×4 at 0.5000 0.7808 0.2500
O ×8 at 0.1461 0.9489 0.5521
Volume 66.3 Å³ per formula unit, formation energy -26 kcal/mol

---

### K2Cd3Se4
Space group Pnma (No. 62), 36 atoms in the conventional cell
Cell: a = 14.192 Å, b = 10.533 Å, c = 6.825 Å
K ×4 at 0.5000 0.5000 0.5000
K ×4 at 0.4669 0.2500 0.0202
Cd ×4 at 0.7021 0.2500 0.7266
Cd ×8 at 0.7532 0.4064 0.1621
Se ×4 at 0.8615 0.2500 0.9283
Se ×4 at 0.6426 0.2500 0.3681
Se ×8 at 0.6318 0.4683 0.8859
Volume 255.1 Å³ per formula unit, formation energy -207 kcal/mol

---

### CaMgZn
Space group Amm2 (No. 38), 24 atoms in the conventional cell
Cell: a = 9.481 Å, b = 5.953 Å, c = 10.218 Å
Ca ×4 at 0.8032 0.0000 0.3337
Ca ×4 at 0.6784 0.0000 0.6684
Mg ×4 at 0.7323 0.0000 0.9966
Mg ×4 at 0.0000 0.2478 0.5852
Zn ×2 at 0.0000 0.0000 0.8317
Zn ×4 at 0.5000 0.7664 0.4121
Zn ×2 at 0.5000 0.0000 0.1765
Volume 72.1 Å³ per formula unit, formation energy -10 kcal/mol

---

### Ti3O
Space group P-31c (No. 163), 16 atoms in the conventional cell
Cell: a = 5.128 Å, c = 9.500 Å
Ti ×12 at 0.6717 0.0056 0.3825
O ×2 at 0.3333 0.6667 0.7500
O ×2 at 0.0000 0.0000 0.7500
Volume 54.1 Å³ per formula unit, formation energy -140 kcal/mol

---

### Nd3WBO9
Space group P6_3 (No. 173), 28 atoms in the conventional cell
Cell: a = 8.633 Å, c = 5.464 Å
Nd ×6 at 0.6393 0.9147 0.7111
B ×2 at 0.0000 0.0000 0.8647
W ×2 at 0.3333 0.6667 0.2476
O ×6 at 0.0464 0.8693 0.3561
O ×6 at 0.5260 0.7183 0.0383
O ×6 at 0.5167 0.3774 0.9751
Volume 176.3 Å³ per formula unit, formation energy -1072 kcal/mol

# Relaxed crystal structure (±0.03 eV per atom)

Na10Ca3Ge5P12O48
Space group P1 (No. 1), 234 atoms in the conventional cell
Cell: a = 8.583 Å, b = 14.812 Å, c = 21.403 Å, α = 90.73 °, β = 90.36 °, γ = 90.00 °
Na: neighbours 6 to 9 O at 2.17–3.05 Å
Ca: neighbours 6 to 7 O at 2.12–3.07 Å
Ge: neighbours 5 to 6 O at 1.80–2.06 Å
P: neighbours 4 O at 1.47–1.59 Å
O: neighbours 1 P at 1.47–1.59 Å, 0 to 1 Ge at 1.80–2.06 Å, 0 to 2 Ca at 2.12–3.07 Å, 0 to 3 Na at 2.17–3.05 Å
Volume 906.9 Å³ per formula unit, formation energy -193.99 eV per formula unit